Crystal structures of KSrMg6 (calculated, machine-learned potential, ±1.2 kcal/mol)

a) Pm, 244.3 Å³ per formula unit, energy above the lowest 0.0 kcal/mol; a = 7.111 Å, b = 5.325 Å, c = 7.133 Å, β = 115.2 °
   K (0.102, 0.500, 0.895): 12 Mg at 3.56–3.82 Å, 2 Sr at 4.43 Å
   Sr (0.399, 0.000, 0.603): 12 Mg at 3.51–3.82 Å, 2 K at 4.43 Å
   Mg (0.628, 0.500, 0.962): 6 Mg at 3.14–3.33 Å, 2 K at 3.56–3.60 Å, 2 Sr at 3.57 Å
   Mg (0.041, 0.500, 0.372): 6 Mg at 3.14–3.35 Å, 2 Sr at 3.57 Å, 2 K at 3.57–3.61 Å
   Mg (0.588, 0.500, 0.410): 6 Mg at 3.21–3.35 Å, 2 Sr at 3.51 Å, 2 K at 3.82 Å
   Mg (0.869, 0.000, 0.532): 6 Mg at 3.07–3.33 Å, 2 Sr at 3.58 Å, 2 K at 3.59 Å
   Mg (0.465, 0.000, 0.131): 6 Mg at 3.07–3.33 Å, 2 K at 3.59 Å, 2 Sr at 3.59 Å
   Mg (0.907, 0.000, 0.095): 6 Mg at 3.21–3.26 Å, 2 K at 3.57 Å, 2 Sr at 3.81 Å
b) Pm, 251.6 Å³ per formula unit, energy above the lowest 8.9 kcal/mol; a = 7.398 Å, b = 5.128 Å, c = 7.440 Å, β = 116.9 °
   K (0.791, 0.500, 0.203): 10 Mg at 3.53–4.00 Å, 2 Sr at 4.00–4.02 Å
   Sr (0.373, 0.500, 0.625): 12 Mg at 3.56–3.98 Å, 2 K at 4.00–4.02 Å
   Mg (0.890, 0.500, 0.717): 7 Mg at 3.04–3.48 Å, 2 K at 3.55–4.00 Å, 2 Sr at 3.56–3.93 Å
   Mg (0.279, 0.500, 0.111): 7 Mg at 3.04–3.49 Å, 2 K at 3.53–3.97 Å, 2 Sr at 3.56–3.98 Å
   Mg (0.750, 0.000, 0.855): 5 Mg at 2.99–3.27 Å, 2 K at 3.56 Å, 2 Sr at 3.60 Å
   Mg (0.144, 0.000, 0.252): 5 Mg at 2.99–3.28 Å, 2 K at 3.56 Å, 2 Sr at 3.59 Å
   Mg (0.593, 0.000, 0.408): 6 Mg at 2.99–3.49 Å, 2 K at 3.61 Å, 2 Sr at 3.77 Å
   Mg (0.180, 0.000, 0.828): 6 Mg at 3.18–3.28 Å, 2 Sr at 3.59 Å